Relaxed crystal structure (calculated, machine-learned potential, ±0.05 eV per atom)

### RbEu3
Space group Fm-3m (No. 225), 16 atoms in the conventional cell
Cell: a = 9.601 Å
Rb ×4 at 0.0000 0.5000 0.5000; neighbours 14 Eu at 4.16–4.80 Å
Eu ×8 at 0.2500 0.7500 0.7500; neighbours 10 Eu at 4.16–4.80 Å, 4 Rb at 4.16 Å
Eu ×4 at 0.0000 0.5000 0.0000; neighbours 8 Eu at 4.16 Å, 6 Rb at 4.80 Å
Volume 221.3 Å³ per formula unit, formation energy 0.72 eV per formula unit